Relaxed crystal structure (computed, ±0.7 kcal/mol per atom)

### Ba6MgSc2C2O6F14
Space group Cm (No. 8), 62 atoms in the conventional cell
Cell: a = 14.756 Å, b = 10.952 Å, c = 6.341 Å, β = 98.09 °
Ba ×4 at 0.8852 0.2684 0.2690; neighbours 6 F at 2.55–2.95 Å, 3 O at 2.74–3.55 Å
Ba ×4 at 0.1041 0.2620 0.8198; neighbours 6 F at 2.58–3.15 Å, 3 O at 2.79–3.20 Å
Ba ×2 at 0.3774 0.5000 0.7798; neighbours 10 F at 2.71–3.42 Å
Ba ×2 at 0.5571 0.5000 0.3201; neighbours 8 F at 2.57–2.67 Å
Mg ×2 at 0.7511 0.5000 0.1073; neighbours 3 F at 1.91 Å
Sc ×2 at 0.2305 0.5000 0.2389; neighbours 5 F at 2.02–2.13 Å, 2 O at 2.21 Å
Sc ×2 at 0.7858 0.5000 0.6389; neighbours 4 F at 2.03–2.20 Å, 2 O at 2.24 Å
C ×2 at 0.0509 0.5000 0.1952; neighbours 3 O at 1.25–1.31 Å
C ×2 at 0.9655 0.5000 0.6591; neighbours 3 O at 1.26–1.30 Å
O ×2 at 0.9656 0.5000 0.1901; neighbours 1 C at 1.25 Å, 2 Ba at 2.87 Å
O ×4 at 0.9181 0.3994 0.6402; neighbours 1 C at 1.30 Å, 1 Sc at 2.24 Å, 2 Ba at 2.74–3.20 Å
O ×4 at 0.0991 0.3994 0.1990; neighbours 1 C at 1.31 Å, 1 Sc at 2.21 Å, 2 Ba at 2.85–3.55 Å
O ×2 at 0.0519 0.5000 0.6993; neighbours 1 C at 1.26 Å, 2 Ba at 2.79 Å
F ×4 at 0.9826 0.8560 0.5659; neighbours 4 Ba at 2.57–2.71 Å
F ×2 at 0.3748 0.5000 0.2399; neighbours 1 Sc at 2.13 Å, 5 Ba at 2.67–3.42 Å
F ×2 at 0.6290 0.5000 0.9597; neighbours 1 Mg at 1.91 Å, 3 Ba at 2.65–3.01 Å
F ×4 at 0.2693 0.6238 0.4708; neighbours 1 Sc at 2.02 Å, 2 Ba at 2.71–2.77 Å
F ×4 at 0.6839 0.6239 0.5648; neighbours 1 Sc at 2.03 Å, 2 Ba at 2.61–2.63 Å
F ×4 at 0.2537 0.3737 0.0065; neighbours 1 Sc at 2.08 Å, 3 Ba at 2.65–2.84 Å
F ×4 at 0.7908 0.3802 0.9185; neighbours 1 Mg at 1.92 Å, 1 Sc at 2.20 Å, 2 Ba at 2.74–3.15 Å
F ×4 at 0.9838 0.1605 0.0275; neighbours 4 Ba at 2.55–2.71 Å
Volume 507.3 Å³ per formula unit, formation energy -2479 kcal/mol